Relaxed crystal structures (computed, from a machine-learned potential, ±0.05 eV/atom)

### Cr3Ta3N
Space group Fd-3m (No. 227), 112 atoms in the conventional cell, origin choice 2
Cell: a = 11.426 Å
Ta ×48 at 0.8750 0.8750 0.6832; neighbours 2 N at 2.16 Å, 6 Cr at 2.76–2.91 Å
Cr ×16 at 0.0000 0.7500 0.2500; neighbours 6 Cr at 2.45 Å, 6 Ta at 2.91 Å
Cr ×32 at 0.7952 0.9548 0.4548; neighbours 6 Cr at 2.45–2.58 Å, 6 Ta at 2.76–2.91 Å
N ×16 at 0.5000 0.7500 0.2500; neighbours 6 Ta at 2.16 Å
Volume 93.2 Å³ per formula unit, formation energy −0.486 eV/atom

### SnTcO3
Space group Pm-3m (No. 221), 5 atoms in the conventional cell
Cell: a = 3.941 Å
Tc ×1 at 0.0000 0.0000 0.0000; neighbours 6 O at 1.97 Å
Sn ×1 at 0.5000 0.5000 0.5000; neighbours 12 O at 2.79 Å
O ×3 at 0.0000 0.0000 0.5000; neighbours 2 Tc at 1.97 Å, 4 Sn at 2.79 Å
Volume 61.2 Å³ per formula unit, formation energy −1.247 eV/atom

### Li2CoO2
Space group P-3m1 (No. 164), 5 atoms in the conventional cell
Cell: a = 3.101 Å, c = 5.065 Å
Li ×2 at 0.3333 0.6667 0.6379; neighbours 4 O at 1.90–2.02 Å
Co ×1 at 0.0000 0.0000 0.0000; neighbours 6 O at 2.16 Å
O ×2 at 0.3333 0.6667 0.2382; neighbours 4 Li at 1.90–2.02 Å, 3 Co at 2.16 Å
Volume 42.2 Å³ per formula unit, formation energy −1.734 eV/atom

### CaAlF5
Space group P2_1/c (No. 14), 28 atoms in the conventional cell
Cell: a = 5.320 Å, b = 9.799 Å, c = 7.284 Å, β = 109.80 °
Ca ×4 at 0.4714 0.9809 0.7450; neighbours 7 F at 2.20–2.54 Å
Al ×4 at 0.1049 0.7528 0.4006; neighbours 6 F at 1.74–1.86 Å
F ×4 at 0.3487 0.6188 0.4901; neighbours 1 Al at 1.81 Å, 2 Ca at 2.28–2.31 Å
F ×4 at 0.1371 0.7865 0.6593; neighbours 2 Al at 1.86 Å, 1 Ca at 2.54 Å
F ×4 at 0.1126 0.3902 0.1822; neighbours 1 Al at 1.74 Å, 1 Ca at 2.20 Å
F ×4 at 0.8433 0.6376 0.3608; neighbours 1 Al at 1.74 Å, 1 Ca at 2.20 Å
F ×4 at 0.6197 0.3737 0.0555; neighbours 1 Al at 1.83 Å, 2 Ca at 2.30–2.33 Å
Volume 89.3 Å³ per formula unit, formation energy −4.064 eV/atom

### W13Fe74
Space group Fmm2 (No. 42), 348 atoms in the conventional cell
Cell: a = 12.571 Å, b = 37.708 Å, c = 8.889 Å
Fe ×16 at 0.5931 0.1668 0.6159; neighbours 9 Fe at 2.34–2.77 Å, 3 W at 2.73–2.82 Å
Fe ×8 at 0.0935 0.0000 0.6173; neighbours 8 Fe at 2.34–2.61 Å, 4 W at 2.75–2.80 Å
Fe ×16 at 0.1877 0.1984 0.9264; neighbours 9 Fe at 2.34–2.77 Å, 3 W at 2.73–2.82 Å
Fe ×16 at 0.1890 0.0319 0.4267; neighbours 8 Fe at 2.34–2.61 Å, 4 W at 2.75–2.80 Å
Fe ×16 at 0.6875 0.8647 0.4264; neighbours 9 Fe at 2.34–2.77 Å, 3 W at 2.73–2.82 Å
Fe ×8 at 0.0000 0.3022 0.0508; neighbours 9 Fe at 2.33–2.77 Å, 3 W at 2.73–2.82 Å
Fe ×8 at 0.0000 0.1359 0.5509; neighbours 9 Fe at 2.33–2.77 Å, 3 W at 2.73–2.81 Å
Fe ×8 at 0.0000 0.9687 0.0492; neighbours 8 Fe at 2.34–2.61 Å, 4 W at 2.75–2.81 Å
Fe ×16 at 0.4054 0.2707 0.7404; neighbours 9 Fe at 2.34–2.77 Å, 3 W at 2.73–2.82 Å
Fe ×16 at 0.9054 0.1043 0.7405; neighbours 9 Fe at 2.34–2.76 Å, 3 W at 2.73–2.82 Å
Fe ×16 at 0.9046 0.9369 0.2396; neighbours 8 Fe at 2.35–2.61 Å, 4 W at 2.74–2.81 Å
Fe ×8 at 0.0000 0.3332 0.3335; neighbours 12 Fe at 2.76 Å, 4 W at 2.83 Å
Fe ×16 at 0.8623 0.1668 0.3736; neighbours 12 Fe at 2.36–3.46 Å, 2 W at 2.52–3.00 Å
Fe ×8 at 0.3629 0.0000 0.3734; neighbours 12 Fe at 2.34–3.45 Å, 2 W at 2.52–3.00 Å
Fe ×16 at 0.2014 0.2796 0.6959; neighbours 12 Fe at 2.36–3.46 Å, 2 W at 2.52–3.00 Å
Fe ×16 at 0.7017 0.1132 0.6958; neighbours 12 Fe at 2.35–3.46 Å, 2 W at 2.52–3.00 Å
Fe ×16 at 0.2010 0.9461 0.6959; neighbours 12 Fe at 2.36–3.46 Å, 2 W at 2.52–3.00 Å
Fe ×8 at 0.0000 0.2125 0.2931; neighbours 12 Fe at 2.36–3.45 Å, 2 W at 2.52–3.00 Å
Fe ×8 at 0.0000 0.0460 0.7929; neighbours 12 Fe at 2.34–3.47 Å, 2 W at 2.52–3.01 Å
Fe ×8 at 0.0000 0.8790 0.2934; neighbours 12 Fe at 2.36–3.45 Å, 2 W at 2.52–3.00 Å
Fe ×16 at 0.1611 0.2662 0.9709; neighbours 12 Fe at 2.36–3.46 Å, 2 W at 2.52–2.99 Å
Fe ×16 at 0.1614 0.0998 0.4710; neighbours 12 Fe at 2.36–3.46 Å, 2 W at 2.52–3.00 Å
Fe ×16 at 0.6610 0.9327 0.4707; neighbours 12 Fe at 2.34–3.46 Å, 2 W at 2.52–3.01 Å
W ×16 at 0.8163 0.1669 0.6495; neighbours 16 Fe at 2.52–3.00 Å
W ×8 at 0.3152 0.0000 0.6490; neighbours 15 Fe at 2.52–3.01 Å, 1 W at 2.84 Å
W ×8 at 0.0000 0.2280 0.0173; neighbours 16 Fe at 2.52–3.00 Å
W ×8 at 0.0000 0.0616 0.5172; neighbours 15 Fe at 2.52–3.00 Å, 1 W at 2.84 Å
W ×8 at 0.0000 0.8945 0.0178; neighbours 16 Fe at 2.52–3.01 Å
W ×4 at 0.0000 0.0000 0.3331; neighbours 12 Fe at 2.79 Å, 4 W at 2.84 Å
Volume 1053.4 Å³ per formula unit, formation energy 0.103 eV/atom

### Hf3Ni
Space group Pm-3m (No. 221), 4 atoms in the conventional cell
Cell: a = 4.233 Å
Hf ×3 at 0.0000 0.5000 0.5000; neighbours 14 Hf at 2.99–4.23 Å, 4 Ni at 2.99 Å
Ni ×1 at 0.0000 0.0000 0.0000; neighbours 12 Hf at 2.99 Å
Volume 75.9 Å³ per formula unit, formation energy 0.057 eV/atom

### Mg2Zn
Space group P-62m (No. 189), 6 atoms in the conventional cell
Cell: a = 5.354 Å, c = 4.726 Å
Mg ×3 at 0.6481 0.0000 0.0000; neighbours 4 Zn at 2.93 Å, 8 Mg at 3.01–3.26 Å
Mg ×1 at 0.0000 0.0000 0.5000; neighbours 6 Mg at 3.02 Å, 6 Zn at 3.09 Å
Zn ×2 at 0.3333 0.6667 0.5000; neighbours 9 Mg at 2.93–3.09 Å
Volume 58.7 Å³ per formula unit, formation energy 0.010 eV/atom

### MgFe8O14F2
Space group P1 (No. 1), 25 atoms in the conventional cell
Cell: a = 4.821 Å, b = 4.841 Å, c = 11.345 Å, α = 90.12 °, β = 90.46 °, γ = 92.92 °
Mg ×1 at 0.5025 0.0070 0.2480; neighbours 6 O at 1.91–2.05 Å
Fe ×1 at 0.0075 0.9966 0.0051; neighbours 5 O at 1.93–2.12 Å, 1 F at 1.97 Å
Fe ×1 at 0.9980 0.9969 0.2500; neighbours 6 O at 1.81–2.11 Å
Fe ×1 at 0.0265 0.0313 0.5025; neighbours 5 O at 1.92–2.04 Å, 1 F at 2.20 Å
Fe ×1 at 0.0050 0.9797 0.7494; neighbours 5 O at 1.72–2.11 Å, 1 F at 1.96 Å
Fe ×1 at 0.5069 0.4974 0.1189; neighbours 6 O at 1.81–2.26 Å
Fe ×1 at 0.5411 0.4340 0.6382; neighbours 4 O at 1.89–1.93 Å, 1 F at 2.11 Å
Fe ×1 at 0.4571 0.5394 0.8745; neighbours 5 O at 1.80–1.95 Å
Fe ×1 at 0.4560 0.5239 0.3787; neighbours 5 O at 1.86–2.52 Å, 1 F at 2.01 Å
O ×1 at 0.2106 0.8414 0.1350; neighbours 3 Fe at 1.85–2.26 Å, 1 Mg at 2.03 Å
O ×1 at 0.1804 0.8247 0.6379; neighbours 2 Fe at 1.72–1.99 Å
O ×1 at 0.1795 0.8194 0.8745; neighbours 3 Fe at 1.84–1.95 Å
O ×1 at 0.2255 0.8444 0.3686; neighbours 3 Fe at 1.90–2.04 Å, 1 Mg at 2.05 Å
O ×1 at 0.2993 0.3311 0.0016; neighbours 3 Fe at 1.82–2.09 Å
O ×1 at 0.2948 0.3328 0.2433; neighbours 3 Fe at 1.90–2.11 Å, 1 Mg at 1.91 Å
O ×1 at 0.3093 0.3241 0.5054; neighbours 3 Fe at 1.86–1.93 Å
O ×1 at 0.3025 0.3123 0.7634; neighbours 3 Fe at 1.80–2.11 Å
O ×1 at 0.6849 0.6829 0.0012; neighbours 3 Fe at 1.81–2.12 Å
O ×1 at 0.6986 0.6679 0.2459; neighbours 3 Fe at 1.87–2.09 Å, 1 Mg at 1.94 Å
O ×1 at 0.6807 0.6835 0.7605; neighbours 3 Fe at 1.81–2.07 Å
O ×1 at 0.7871 0.1602 0.1332; neighbours 3 Fe at 1.87–2.18 Å, 1 Mg at 2.01 Å
O ×1 at 0.7982 0.1485 0.3656; neighbours 3 Fe at 1.81–2.52 Å, 1 Mg at 2.04 Å
O ×1 at 0.8155 0.1694 0.6332; neighbours 3 Fe at 1.87–1.94 Å
F ×1 at 0.7205 0.6777 0.5026; neighbours 3 Fe at 2.01–2.20 Å
F ×1 at 0.8120 0.1736 0.8741; neighbours 2 Fe at 1.96 Å
Volume 264.4 Å³ per formula unit, formation energy −1.595 eV/atom